## Crystal structures of Mg14ZrCo (calculated, machine-learned potential, ±7 meV/atom)

a) P-6m2, 342.6 Å³ per formula unit, relative energy 15 meV/atom
   Mg: 10 to 12 Mg at 3.01–3.30 Å, 0 to 2 Zr at 3.11–3.16 Å, 0 to 2 Co at 2.95–3.16 Å
   Zr: 12 Mg at 3.11–3.16 Å
   Co: 12 Mg at 2.95–3.16 Å
b) Amm2, 341.6 Å³ per formula unit, relative energy 0 meV/atom
   Mg: 8 to 12 Mg at 2.92–3.37 Å, 0 to 2 Co at 2.82–3.39 Å, 0 to 2 Zr at 3.04–3.20 Å
   Zr: 10 Mg at 3.04–3.20 Å, 2 Co at 3.07 Å
   Co: 10 Mg at 2.82–3.39 Å, 2 Zr at 3.07 Å